# Polymorphs of Cd3B2O6 (calculated, from a machine-learned potential, ±7 kJ/mol)

a) Pnnm, 127.0 Å³ per formula unit, relative energy 0.0 kJ/mol; a = 4.761 Å, b = 5.937 Å, c = 8.986 Å
   Cd: 6 O at 2.24–2.35 Å
   B: 3 O at 1.37–1.39 Å
   O: 1 B at 1.37–1.39 Å, 3 Cd at 2.24–2.35 Å
b) P-1, 131.8 Å³ per formula unit, relative energy 8.4 kJ/mol; a = 6.084 Å, b = 6.123 Å, c = 7.408 Å, α = 76.5 °, β = 80.8 °, γ = 82.4 °
   Cd: 5 to 6 O at 2.15–2.41 Å
   B: 3 O at 1.36–1.39 Å
   O: 1 B at 1.36–1.39 Å, 2 to 3 Cd at 2.15–2.41 Å

# Polymorphs of Cd3Hg (±7 meV/atom)

1) P6_3/mmc, 84.5 Å³ per formula unit, energy above the lowest 0 meV/atom; a = 5.925 Å, c = 5.558 Å
   Cd (0.334, 0.167, 0.750): 8 Cd at 2.96–3.26 Å, 4 Hg at 2.96–3.26 Å
   Hg (0.667, 0.333, 0.250): 12 Cd at 2.96–3.26 Å

2) P-6m2, 85.0 Å³ per formula unit, energy above the lowest 28 meV/atom; a = 2.995 Å, c = 10.934 Å
   Cd (0.333, 0.667, 0.500): 12 Cd at 3.00–3.24 Å
   Cd (0.667, 0.333, 0.250): 9 Cd at 3.00–3.24 Å, 3 Hg at 3.23 Å
   Hg (0.333, 0.667, 0.000): 6 Hg at 3.00 Å, 6 Cd at 3.23 Å

# Polymorphs of Cd3P2 (±0.8 kcal/mol)

1) P4_2/nmc, 116.5 Å³ per formula unit, energy above the lowest 0.0 kcal/mol
   Cd: 4 P at 2.53–3.03 Å, 4 Cd at 3.30–3.48 Å
   Cd: 4 P at 2.50–2.79 Å, 5 Cd at 3.30–3.39 Å
   Cd: 4 P at 2.56–3.00 Å, 3 Cd at 3.39–3.48 Å
   P: 6 Cd at 2.51–3.00 Å
   P: 6 Cd at 2.50–3.03 Å
   P: 6 Cd at 2.59–2.79 Å

2) Pn-3m, 116.3 Å³ per formula unit, energy above the lowest 24.5 kcal/mol
   Cd: 4 P at 2.66 Å, 4 Cd at 3.07 Å
   P: 6 Cd at 2.66 Å

3) Ia-3, 115.9 Å³ per formula unit, energy above the lowest 1.5 kcal/mol
   Cd: 4 P at 2.53–2.88 Å, 5 Cd at 3.34–3.59 Å
   P: 6 Cd at 2.66 Å
   P: 6 Cd at 2.53–2.88 Å